## Relaxed crystal structures (calculated, ±1.2 kcal/mol per atom)

### Ni2CrFe3P6O24
Space group R3 (No. 146), 108 atoms in the conventional cell
Cell: a = 8.461 Å, c = 20.183 Å
Cr ×3 at 0.6667 0.3333 0.1893; neighbours 6 O at 1.80–1.94 Å
Fe ×3 at 0.6667 0.3333 0.4772; neighbours 6 O at 1.89–2.04 Å
Fe ×3 at 0.6667 0.3333 0.6899; neighbours 6 O at 1.91–2.08 Å
Fe ×3 at 0.6667 0.3333 0.9755; neighbours 6 O at 1.90–2.02 Å
Ni ×3 at 0.6667 0.3333 0.3331; neighbours 6 O at 2.11–2.12 Å
Ni ×3 at 0.6667 0.3333 0.8348; neighbours 6 O at 2.08 Å
P ×9 at 0.9981 0.7044 0.7493; neighbours 4 O at 1.49–1.58 Å
P ×9 at 0.6312 0.6698 0.9159; neighbours 4 O at 1.50–1.57 Å
O ×9 at 0.6602 0.5296 0.6455; neighbours 1 P at 1.51 Å, 1 Fe at 1.91 Å
O ×9 at 0.1678 0.6858 0.7415; neighbours 1 P at 1.53 Å, 1 Fe at 2.04 Å, 1 Ni at 2.12 Å
O ×9 at 0.6762 0.1532 0.1456; neighbours 1 P at 1.58 Å, 1 Cr at 1.80 Å
O ×9 at 0.8289 0.5191 0.7624; neighbours 1 P at 1.53 Å, 1 Ni at 2.08 Å, 1 Fe at 2.08 Å
O ×9 at 0.5390 0.6841 0.8544; neighbours 1 P at 1.50 Å, 1 Fe at 1.89 Å
O ×9 at 0.8283 0.8389 0.9223; neighbours 1 P at 1.57 Å, 1 Cr at 1.94 Å, 1 Ni at 2.11 Å
O ×9 at 0.6522 0.5011 0.9076; neighbours 1 P at 1.53 Å, 1 Fe at 2.02 Å, 1 Ni at 2.09 Å
O ×9 at 0.8690 0.5190 0.0221; neighbours 1 P at 1.49 Å, 1 Fe at 1.90 Å
Volume 417.2 Å³ per formula unit, formation energy -1756 kcal/mol

---

### Na3Ti
Space group Pm-3m (No. 221), 4 atoms in the conventional cell
Cell: a = 4.937 Å
Na ×3 at 0.0000 0.5000 0.5000; neighbours 8 Na at 3.49 Å, 4 Ti at 3.49 Å
Ti ×1 at 0.0000 0.0000 0.0000; neighbours 12 Na at 3.49 Å
Volume 120.3 Å³ per formula unit, formation energy 66 kcal/mol

---

### Ba2YNbO6
Space group Pn-3 (No. 201), 40 atoms in the conventional cell, origin choice 2
Cell: a = 8.414 Å
Ba ×2 at 0.2500 0.2500 0.2500; neighbours 12 O at 2.98 Å
Ba ×6 at 0.7500 0.7500 0.2500; neighbours 12 O at 2.92–3.03 Å
Y ×4 at 0.0000 0.0000 0.0000; neighbours 6 O at 2.22 Å
Nb ×4 at 0.5000 0.5000 0.5000; neighbours 6 O at 1.99 Å
O ×24 at 0.9954 0.0047 0.2640; neighbours 1 Nb at 1.99 Å, 1 Y at 2.22 Å, 4 Ba at 2.92–3.03 Å
Volume 148.9 Å³ per formula unit, formation energy -797 kcal/mol


## Relaxed crystal structure (±0.03 eV per atom)

Li5Ni5Cr2O12
Space group C2 (No. 5), 48 atoms in the conventional cell
Cell: a = 4.946 Å, b = 8.678 Å, c = 9.591 Å, β = 100.54 °
Li ×4 at 0.7455 0.0745 0.7530; neighbours 6 O at 2.00–2.32 Å
Li ×4 at 0.2491 0.4214 0.2499; neighbours 6 O at 2.03–2.15 Å
Li ×2 at 0.0000 0.0849 0.5000; neighbours 6 O at 2.04–2.09 Å
Cr ×2 at 0.5000 0.2520 0.5000; neighbours 6 O at 1.94–1.98 Å
Cr ×2 at 0.0000 0.2472 0.0000; neighbours 6 O at 1.95–1.98 Å
Ni ×2 at 0.5000 0.4148 0.0000; neighbours 6 O at 2.00–2.07 Å
Ni ×4 at 0.7544 0.2473 0.2525; neighbours 6 O at 2.03–2.10 Å
Ni ×2 at 0.5000 0.0798 0.0000; neighbours 6 O at 2.02–2.05 Å
Ni ×2 at 0.0000 0.4219 0.5000; neighbours 6 O at 1.89–1.94 Å
O ×4 at 0.6467 0.4091 0.3847; neighbours 2 Ni at 1.89–2.03 Å, 1 Cr at 1.98 Å, 3 Li at 2.08–2.15 Å
O ×4 at 0.6297 0.2470 0.8796; neighbours 1 Cr at 1.98 Å, 3 Ni at 2.03–2.08 Å, 2 Li at 2.07–2.11 Å
O ×4 at 0.6100 0.0865 0.3858; neighbours 2 Ni at 1.94–2.10 Å, 1 Cr at 1.94 Å, 3 Li at 2.00–2.13 Å
O ×4 at 0.1224 0.4055 0.8814; neighbours 1 Cr at 1.95 Å, 3 Ni at 2.00–2.05 Å, 2 Li at 2.03–2.08 Å
O ×4 at 0.1267 0.2690 0.3877; neighbours 2 Ni at 1.89–2.06 Å, 1 Cr at 1.97 Å, 3 Li at 2.04–2.32 Å
O ×4 at 0.1203 0.0892 0.8782; neighbours 1 Cr at 1.96 Å, 2 Li at 2.02–2.08 Å, 3 Ni at 2.02–2.07 Å
Volume 202.3 Å³ per formula unit, formation energy -42.68 eV per formula unit


## NiCrP2O8 polymorphs (±1.9 kcal/mol)

1) P1, 133.8 Å³ per formula unit, relative energy 15.5 kcal/mol; a = 8.111 Å, b = 8.128 Å, c = 8.239 Å, α = 62.0 °, β = 62.0 °, γ = 62.0 °
   Cr: 6 O at 1.77–2.06 Å
   Ni: 6 O at 1.84–2.11 Å
   P: 4 O at 1.47–1.59 Å
   O: 1 P at 1.47–1.59 Å, 0 to 1 Ni at 1.84–2.11 Å, 0 to 2 Cr at 1.77–2.06 Å

2) P2_1/m, 127.0 Å³ per formula unit, relative energy 0.0 kcal/mol; a = 4.653 Å, b = 5.596 Å, c = 9.755 Å, β = 90.8 °
   Cr: 6 O at 1.87–1.98 Å
   Ni: 6 O at 1.94–2.21 Å
   P: 4 O at 1.48–1.59 Å
   O: 1 P at 1.48–1.59 Å, 0 to 1 Cr at 1.87–1.98 Å, 0 to 1 Ni at 1.94–2.21 Å


## Li2NiCrO4 polymorphs (±1.2 kcal/mol)

a) Imma, 67.4 Å³ per formula unit, energy above the lowest 0.1 kcal/mol; a = 5.676 Å, b = 5.729 Å, c = 8.286 Å
   Li: 6 O at 2.05–2.18 Å
   Cr: 6 O at 1.96 Å
   Ni: 6 O at 1.93–2.09 Å
   O: 1 to 2 Ni at 1.93–2.09 Å, 1 to 2 Cr at 1.96 Å, 3 Li at 2.05–2.18 Å
b) C222, 65.7 Å³ per formula unit, energy above the lowest 5.6 kcal/mol; a = 5.610 Å, b = 8.335 Å, c = 5.617 Å
   Li: 6 O at 1.98–2.27 Å
   Cr: 6 O at 1.95–2.00 Å
   Ni: 6 O at 1.89–2.04 Å
   O: 1 to 2 Ni at 1.89–2.04 Å, 1 to 2 Cr at 1.95–2.00 Å, 3 Li at 1.98–2.27 Å
c) Cm, 65.6 Å³ per formula unit, energy above the lowest 5.7 kcal/mol; a = 9.216 Å, b = 3.972 Å, c = 7.947 Å, β = 115.5 °
   Li: 6 O at 1.98–2.32 Å
   Cr: 6 O at 1.95–2.00 Å
   Ni: 6 O at 1.90–2.05 Å
   O: 1 to 2 Ni at 1.90–2.05 Å, 1 to 2 Cr at 1.95–2.00 Å, 3 Li at 1.98–2.32 Å
d) I-4m2, 65.5 Å³ per formula unit, energy above the lowest 5.8 kcal/mol; a = 3.973 Å, c = 8.299 Å
   Li: 6 O at 1.99–2.24 Å
   Cr: 6 O at 1.95–1.99 Å
   Ni: 6 O at 1.91–1.99 Å
   O: 1 to 2 Cr at 1.95–1.99 Å, 1 to 2 Ni at 1.91–1.99 Å, 3 Li at 1.99–2.24 Å
e) P2/m, 67.6 Å³ per formula unit, energy above the lowest 0.0 kcal/mol; a = 5.027 Å, b = 2.839 Å, c = 5.055 Å, β = 110.5 °
   Li: 6 O at 2.05–2.18 Å
   Cr: 6 O at 1.96 Å
   Ni: 6 O at 1.93–2.09 Å
   O: 1 to 2 Ni at 1.93–2.09 Å, 1 to 2 Cr at 1.96 Å, 3 Li at 2.05–2.18 Å


## NiCr2H20N2O14 polymorphs (±30 kJ/mol)

1) P2_1/c, 430.6 Å³ per formula unit, energy above the lowest 2451.1 kJ/mol
   Cr: 5 O at 1.58–2.52 Å, 1 N at 1.87 Å
   Ni: 6 H at 1.50–1.55 Å
   H: 0 to 1 O at 0.97–0.99 Å, 0 to 1 Ni at 1.50–1.55 Å
   N: 1 O at 1.25 Å, 1 Cr at 1.87 Å
   O: 0 to 1 Cr at 1.58–2.52 Å, 0 to 1 N at 1.25 Å, 0 to 2 H at 0.97–0.99 Å, 0 to 1 O at 1.44 Å
2) P2_1/c, 349.7 Å³ per formula unit, energy above the lowest 0.0 kJ/mol
   Cr: 4 O at 1.63–1.66 Å
   Ni: 6 O at 2.03–2.07 Å
   H: 0 to 1 N at 1.02 Å, 0 to 1 O at 0.98 Å
   N: 4 H at 1.02 Å
   O: 0 to 1 Cr at 1.63–1.66 Å, 0 to 2 H at 0.98 Å, 0 to 1 Ni at 2.03–2.07 Å


## MgNi2Cr2O8 polymorphs (±7 meV/atom)

a) Amm2, 157.8 Å³ per formula unit, energy above the lowest 233 meV/atom; a = 5.983 Å, b = 5.556 Å, c = 9.497 Å
   Mg (0.500, 0.500, 0.347): 4 O at 1.93–1.95 Å
   Cr (0.500, 0.500, 0.085): 4 O at 1.66–1.75 Å
   Cr (0.000, 0.500, 0.885): 4 O at 1.68–1.75 Å
   Ni (0.225, 0.500, 0.568): 5 O at 1.97–2.11 Å
   O (0.000, 0.238, 0.988): 1 Cr at 1.75 Å, 2 Ni at 2.04 Å
   O (0.500, 0.786, 0.007): 1 Cr at 1.75 Å, 1 Mg at 1.93 Å, 2 Ni at 2.11 Å
   O (0.780, 0.500, 0.775): 1 Cr at 1.68 Å, 1 Ni at 1.97 Å
   O (0.282, 0.500, 0.194): 1 Cr at 1.66 Å, 1 Mg at 1.95 Å

b) Amm2, 144.8 Å³ per formula unit, energy above the lowest 0 meV/atom; a = 6.163 Å, b = 5.529 Å, c = 8.496 Å
   Mg (0.500, 0.000, 0.660): 4 O at 1.93–2.00 Å
   Cr (0.000, 0.000, 0.640): 4 O at 1.69–1.72 Å
   Cr (0.500, 0.000, 0.340): 4 O at 1.62–1.83 Å
   Ni (0.247, 0.000, 0.999): 6 O at 2.00–2.11 Å
   O (0.500, 0.245, 0.486): 1 Cr at 1.83 Å, 1 Mg at 2.00 Å, 2 Ni at 2.11 Å
   O (0.000, 0.746, 0.529): 1 Cr at 1.69 Å, 2 Ni at 2.06 Å
   O (0.722, 0.000, 0.238): 1 Cr at 1.62 Å, 1 Ni at 2.04 Å
   O (0.221, 0.000, 0.765): 1 Cr at 1.72 Å, 1 Mg at 1.93 Å, 1 Ni at 2.00 Å


## CrNi3 polymorphs (±0.6 kcal/mol)

a) R-3m, 43.7 Å³ per formula unit, energy above the lowest 6.4 kcal/mol; a = 2.488 Å, c = 24.460 Å
   Cr (0.000, 0.000, 0.000): 6 Cr at 2.49 Å, 6 Ni at 2.49 Å
   Ni (0.000, 0.000, 0.250): 9 Ni at 2.49 Å, 3 Cr at 2.49 Å
   Ni (0.333, 0.667, 0.167): 12 Ni at 2.49 Å

b) I4/mmm, 43.7 Å³ per formula unit, energy above the lowest 0.0 kcal/mol; a = 3.503 Å, c = 7.116 Å
   Cr (0.500, 0.500, 0.500): 12 Ni at 2.48–2.50 Å
   Ni (0.000, 0.000, 0.500): 4 Cr at 2.48 Å, 8 Ni at 2.50 Å
   Ni (0.500, 0.000, 0.750): 8 Ni at 2.48–2.50 Å, 4 Cr at 2.50 Å

c) Fm-3m, 44.5 Å³ per formula unit, energy above the lowest 9.9 kcal/mol; a = 5.627 Å
   Cr (0.000, 0.000, 0.000): 14 Ni at 2.44–2.81 Å
   Ni (0.750, 0.250, 0.250): 4 Cr at 2.44 Å, 10 Ni at 2.44–2.81 Å
   Ni (0.500, 0.000, 0.000): 8 Ni at 2.44 Å, 6 Cr at 2.81 Å

d) Pm-3m, 44.3 Å³ per formula unit, energy above the lowest 1.5 kcal/mol; a = 3.538 Å
   Cr (0.500, 0.500, 0.500): 12 Ni at 2.50 Å
   Ni (0.500, 0.000, 0.000): 4 Cr at 2.50 Å, 8 Ni at 2.50 Å


## Li4NiCr3O8 polymorphs (±2 kcal/mol)

1) C2/m, 136.5 Å³ per formula unit, relative energy 1.0 kcal/mol; a = 10.090 Å, b = 5.727 Å, c = 5.021 Å, β = 109.8 °
   Li: 6 O at 2.05–2.20 Å
   Cr: 6 O at 1.96–2.00 Å
   Ni: 6 O at 1.93–2.08 Å
   O: 2 to 3 Cr at 1.96–2.00 Å, 3 Li at 2.05–2.20 Å, 0 to 1 Ni at 1.93–2.08 Å
2) C2/m, 137.0 Å³ per formula unit, relative energy 0.0 kcal/mol; a = 10.081 Å, b = 5.764 Å, c = 9.989 Å, β = 109.3 °
   Li: 6 O at 1.97–2.26 Å
   Cr: 6 O at 1.96–2.00 Å
   Ni: 6 O at 1.92–2.06 Å
   O: 2 to 3 Cr at 1.96–2.00 Å, 3 Li at 1.97–2.26 Å, 0 to 1 Ni at 1.92–2.06 Å
3) P2/m, 136.6 Å³ per formula unit, relative energy 0.2 kcal/mol; a = 5.804 Å, b = 5.767 Å, c = 8.162 Å, β = 90.5 °
   Li: 6 O at 2.02–2.18 Å
   Cr: 6 O at 1.95–1.99 Å
   Ni: 6 O at 1.91–2.07 Å
   O: 2 to 3 Cr at 1.95–1.99 Å, 3 Li at 2.02–2.18 Å, 0 to 1 Ni at 1.91–2.07 Å
4) C2/m, 136.6 Å³ per formula unit, relative energy 0.6 kcal/mol; a = 10.055 Å, b = 5.720 Å, c = 5.778 Å, β = 124.7 °
   Li: 6 O at 2.03–2.15 Å
   Cr: 6 O at 1.97–1.99 Å
   Ni: 6 O at 1.92–2.10 Å
   O: 2 to 3 Cr at 1.97–1.99 Å, 3 Li at 2.03–2.15 Å, 0 to 1 Ni at 1.92–2.10 Å
5) P2/m, 136.5 Å³ per formula unit, relative energy 1.5 kcal/mol; a = 5.020 Å, b = 5.727 Å, c = 5.046 Å, β = 109.9 °
   Li: 6 O at 2.06–2.14 Å
   Cr: 6 O at 1.96–2.00 Å
   Ni: 6 O at 1.94–2.06 Å
   O: 2 to 3 Cr at 1.96–2.00 Å, 3 Li at 2.06–2.14 Å, 0 to 1 Ni at 1.94–2.06 Å
6) P-1, 136.7 Å³ per formula unit, relative energy 0.5 kcal/mol; a = 4.979 Å, b = 5.057 Å, c = 5.778 Å, α = 72.7 °, β = 89.3 °, γ = 80.1 °
   Li: 6 O at 2.03–2.22 Å
   Cr: 6 O at 1.96–2.00 Å
   Ni: 6 O at 1.90–2.09 Å
   O: 2 to 3 Cr at 1.96–2.00 Å, 3 Li at 2.03–2.22 Å, 0 to 1 Ni at 1.90–2.09 Å
7) P-1, 136.7 Å³ per formula unit, relative energy 0.2 kcal/mol; a = 5.054 Å, b = 5.777 Å, c = 10.339 Å, α = 105.6 °, β = 94.7 °, γ = 107.2 °
   Li: 6 O at 2.03–2.21 Å
   Cr: 6 O at 1.95–2.00 Å
   Ni: 6 O at 1.91–2.09 Å
   O: 1 to 3 Cr at 1.95–2.00 Å, 3 Li at 2.03–2.21 Å, 0 to 2 Ni at 1.91–2.09 Å
8) C2/m, 136.7 Å³ per formula unit, relative energy 0.8 kcal/mol; a = 10.018 Å, b = 5.744 Å, c = 10.085 Å, β = 109.6 °
   Li: 6 O at 2.03–2.25 Å
   Cr: 6 O at 1.97–1.99 Å
   Ni: 6 O at 1.91–2.09 Å
   O: 2 to 3 Cr at 1.97–1.99 Å, 0 to 1 Ni at 1.91–2.09 Å, 3 Li at 2.03–2.25 Å


## CrNi polymorphs (±1.3 kJ/mol)

1) Pm-3m, 24.3 Å³ per formula unit, energy above the lowest 9.3 kJ/mol
   Cr: 8 Ni at 2.51 Å, 6 Cr at 2.90 Å
   Ni: 8 Cr at 2.51 Å, 6 Ni at 2.90 Å

2) R-3m, 22.7 Å³ per formula unit, energy above the lowest 0.0 kJ/mol
   Cr: 6 Cr at 2.51 Å, 6 Ni at 2.54 Å
   Ni: 6 Ni at 2.51 Å, 6 Cr at 2.54 Å


## Mixtures of solids and their lowest-energy products at 0 K

2 CrO3 + 2 In -> Cr2O3 + In2O3
Formation energies (kJ/mol): CrO3 -586.6; In 0.0; Cr2O3 -1133.5; In2O3 -928.7.
ΔE = 1×(-1133.5) + 1×(-928.7) − 2×(-586.6) − 2×(0.0) ≈ -889 ± 19 kJ/mol

TiI4 + PmI3: no products of lower energy found